## Crystal structure (calculated, ±3 kJ/mol per atom)

### Sr3TeO6
Space group R-3 (No. 148), 30 atoms in the conventional cell
Cell: a = 6.012 Å, c = 14.114 Å
Sr ×3 at 0.3333 0.6667 0.1667; neighbours 6 O at 2.41 Å
Sr ×6 at 0.3333 0.6667 0.9060; neighbours 9 O at 2.50–3.20 Å
Te ×3 at 0.3333 0.6667 0.6667; neighbours 6 O at 1.92 Å
O ×18 at 0.2831 0.0544 0.9211; neighbours 1 Te at 1.92 Å, 4 Sr at 2.41–3.20 Å
Volume 147.3 Å³ per formula unit, formation energy -2543 kJ/mol